Relaxed crystal structure (calculated, ±0.7 kcal/mol per atom)

### Li2CoO3
Space group P-3m1 (No. 164), 12 atoms in the conventional cell
Cell: a = 2.780 Å, c = 14.634 Å
Li ×2 at 0.3333 0.6667 0.3275
Li ×1 at 0.0000 0.0000 0.0000
Li ×1 at 0.0000 0.0000 0.5000
Co ×2 at 0.3333 0.6667 0.8406
O ×2 at 0.3333 0.6667 0.5908
O ×2 at 0.6667 0.3333 0.9113
O ×2 at 0.0000 0.0000 0.2280
Volume 49.0 Å³ per formula unit, formation energy -215 kcal/mol